# Crystal structures (computed, machine-learned potential, ±0.05 eV per atom)

Na4Eu2SiAs4
Space group Cc (No. 9), 44 atoms in the conventional cell
Cell: a = 9.454 Å, b = 16.317 Å, c = 7.316 Å, β = 91.20 °
Na ×4 at 0.2908 0.7643 0.3839; neighbours 6 As at 3.08–3.55 Å, 1 Si at 3.27 Å, 4 Na at 3.30–3.62 Å, 4 Eu at 3.76–3.98 Å
Na ×4 at 0.2084 0.0721 0.1774; neighbours 4 As at 2.90–3.12 Å, 3 Eu at 3.42–3.61 Å, 4 Na at 3.52–4.11 Å
Na ×4 at 0.7896 0.0764 0.2184; neighbours 4 As at 2.91–3.10 Å, 2 Na at 3.30–3.98 Å, 3 Eu at 3.45–3.79 Å
Na ×4 at 0.5055 0.3534 0.2034; neighbours 4 As at 2.95–3.12 Å, 4 Na at 3.31–4.11 Å, 2 Eu at 3.44–3.61 Å
Eu ×4 at 0.7119 0.7609 0.3816; neighbours 6 As at 3.08–3.54 Å, 2 Si at 3.25–3.60 Å, 7 Na at 3.42–3.98 Å, 1 Eu at 4.06 Å
Eu ×4 at 0.4955 0.9759 0.3782; neighbours 6 As at 3.09–3.41 Å, 2 Si at 3.23–3.63 Å, 5 Na at 3.44–3.96 Å, 3 Eu at 3.74–4.06 Å
Si ×4 at 0.5038 0.1667 0.4971; neighbours 4 As at 2.37–2.43 Å, 4 Eu at 3.23–3.63 Å, 1 Na at 3.27 Å
As ×4 at 0.4994 0.1626 0.1686; neighbours 1 Si at 2.40 Å, 5 Na at 3.08–3.55 Å, 4 Eu at 3.10–3.54 Å
As ×4 at 0.7093 0.9053 0.1065; neighbours 1 Si at 2.39 Å, 4 Na at 2.97–3.31 Å, 3 Eu at 3.09–3.24 Å
As ×4 at 0.2898 0.9032 0.0872; neighbours 1 Si at 2.43 Å, 4 Na at 2.94–3.14 Å, 3 Eu at 3.09–3.18 Å
As ×4 at 0.4960 0.6955 0.0967; neighbours 1 Si at 2.37 Å, 5 Na at 2.90–3.29 Å, 2 Eu at 3.08–3.17 Å
Volume 282.1 Å³ per formula unit, formation energy −8.87 eV per formula unit

---

Co2O3F
Space group Amm2 (No. 38), 48 atoms in the conventional cell
Cell: a = 11.549 Å, b = 5.982 Å, c = 6.256 Å
Co ×4 at 0.3742 0.0000 0.9958; neighbours 4 O at 1.82–1.87 Å, 2 F at 2.01 Å
Co ×4 at 0.8761 0.0000 0.9894; neighbours 4 O at 1.82 Å, 2 F at 1.94–1.96 Å
Co ×2 at 0.5000 0.0000 0.4719; neighbours 5 O at 1.81–1.88 Å, 1 F at 1.89 Å
Co ×2 at 0.0000 0.0000 0.5196; neighbours 5 O at 1.80–1.85 Å, 1 F at 1.98 Å
Co ×4 at 0.7517 0.0000 0.5185; neighbours 5 O at 1.81–1.87 Å, 1 F at 1.94 Å
O ×2 at 0.0000 0.0000 0.8075; neighbours 3 Co at 1.80–1.83 Å
O ×4 at 0.7521 0.0000 0.8078; neighbours 3 Co at 1.81–1.87 Å
O ×8 at 0.3735 0.8046 0.4921; neighbours 3 Co at 1.82–1.88 Å
O ×8 at 0.1236 0.8038 0.5086; neighbours 3 Co at 1.82–1.86 Å
O ×2 at 0.5000 0.0000 0.1819; neighbours 3 Co at 1.81–1.86 Å
F ×2 at 0.5000 0.0000 0.7735; neighbours 3 Co at 1.89–2.01 Å
F ×2 at 0.0000 0.0000 0.2025; neighbours 3 Co at 1.96–1.98 Å
F ×4 at 0.7577 0.0000 0.2086; neighbours 3 Co at 1.94–2.02 Å
Volume 54.0 Å³ per formula unit, formation energy −7.41 eV per formula unit

---

K5As4
Space group C2/m (No. 12), 18 atoms in the conventional cell
Cell: a = 11.526 Å, b = 5.140 Å, c = 10.322 Å, β = 112.90 °
K ×4 at 0.1083 0.5000 0.8992; neighbours 7 As at 3.38–3.48 Å, 8 K at 3.81–4.27 Å
K ×4 at 0.2534 0.0000 0.6677; neighbours 6 As at 3.43–3.52 Å, 9 K at 3.77–4.29 Å
K ×2 at 0.0000 0.5000 0.5000; neighbours 4 As at 3.37 Å, 8 K at 3.77–3.86 Å
As ×4 at 0.4027 0.5000 0.8927; neighbours 2 As at 2.43–2.46 Å, 7 K at 3.38–3.48 Å
As ×4 at 0.9570 0.0000 0.6877; neighbours 1 As at 2.43 Å, 8 K at 3.37–3.52 Å
Volume 281.6 Å³ per formula unit, formation energy −4.57 eV per formula unit

---

ScWN3
Space group P-1 (No. 2), 20 atoms in the conventional cell
Cell: a = 5.605 Å, b = 6.655 Å, c = 8.450 Å, α = 89.34 °, β = 70.68 °, γ = 86.04 °
Sc ×2 at 0.1741 0.4399 0.6005; neighbours 6 N at 2.09–2.49 Å
Sc ×2 at 0.4549 0.7179 0.7671; neighbours 5 N at 2.06–2.31 Å
W ×2 at 0.1394 0.1292 0.8662; neighbours 5 N at 1.83–2.08 Å
W ×2 at 0.6417 0.2681 0.6785; neighbours 5 N at 1.83–2.07 Å
N ×2 at 0.9833 0.1702 0.7087; neighbours 2 W at 1.83–2.07 Å, 1 Sc at 2.19 Å
N ×2 at 0.0802 0.8273 0.9172; neighbours 2 W at 1.85–2.08 Å, 1 Sc at 2.14 Å
N ×2 at 0.5036 0.0203 0.7842; neighbours 2 W at 1.95–2.01 Å, 1 Sc at 2.06 Å
N ×2 at 0.3906 0.7191 0.5298; neighbours 1 W at 1.83 Å, 3 Sc at 2.15–2.49 Å
N ×2 at 0.3162 0.3971 0.8093; neighbours 2 W at 1.94–2.07 Å, 2 Sc at 2.17–2.31 Å
N ×2 at 0.7905 0.5341 0.6578; neighbours 1 W at 1.99 Å, 3 Sc at 2.09–2.13 Å
Volume 74.2 Å³ per formula unit, formation energy −3.69 eV per formula unit